Crystal structure (calculated, from a machine-learned potential, ±1.2 kcal/mol per atom)

Tb4Co3Ga16
Space group P4/mmm (No. 123), 23 atoms in the conventional cell
Cell: a = 5.982 Å, c = 10.986 Å
Tb ×4 at 0.5000 0.0000 0.8065; neighbours 12 Ga at 2.97–3.01 Å, 3 Co at 3.37–3.67 Å, 5 Tb at 4.23–4.25 Å
Ga ×8 at 0.2502 0.2502 0.6161; neighbours 2 Co at 2.47 Å, 7 Ga at 2.55–2.99 Å, 2 Tb at 2.97 Å
Ga ×4 at 0.2805 0.2805 0.0000; neighbours 1 Co at 2.37 Å, 4 Ga at 2.63–2.85 Å, 4 Tb at 3.01 Å
Ga ×2 at 0.5000 0.5000 0.8029; neighbours 8 Ga at 2.85–2.95 Å, 4 Tb at 2.99 Å
Ga ×2 at 0.0000 0.0000 0.7808; neighbours 1 Co at 2.41 Å, 4 Ga at 2.78 Å, 4 Tb at 3.00 Å
Co ×2 at 0.5000 0.0000 0.5000; neighbours 8 Ga at 2.47 Å, 2 Tb at 3.37 Å
Co ×1 at 0.0000 0.0000 0.0000; neighbours 6 Ga at 2.37–2.41 Å, 8 Tb at 3.67 Å
Volume 393.1 Å³ per formula unit, formation energy -315 kcal/mol
Same arrangement of atoms: Er4Co3Ga16, Dy4Co3Ga16, Ho4Co3Ga16

* * *

Crystal structures (±0.05 eV/atom)

### TiCo2Ga
Space group Fm-3m (No. 225), 16 atoms in the conventional cell
Cell: a = 5.821 Å
Ti ×4; neighbours 8 Co at 2.52 Å, 6 Ga at 2.91 Å
Ga ×4; neighbours 8 Co at 2.52 Å, 6 Ti at 2.91 Å
Co ×8; neighbours 4 Ga at 2.52 Å, 4 Ti at 2.52 Å, 6 Co at 2.91 Å
Volume 49.3 Å³ per formula unit, formation energy -0.559 eV/atom

### TmCoGa5
Space group P4/mmm (No. 123), 7 atoms in the conventional cell
Cell: a = 4.157 Å, c = 6.704 Å
Tm ×1; neighbours 12 Ga at 2.93 Å, 2 Co at 3.35 Å, 4 Tm at 4.16 Å
Ga ×4; neighbours 2 Co at 2.45 Å, 7 Ga at 2.58–2.94 Å, 2 Tm at 2.93 Å
Ga ×1; neighbours 8 Ga at 2.93 Å, 4 Tm at 2.94 Å
Co ×1; neighbours 8 Ga at 2.45 Å, 2 Tm at 3.35 Å
Volume 115.9 Å³ per formula unit, formation energy -0.525 eV/atom

### Tm8CoGa3
Space group P6_3mc (No. 186), 24 atoms in the conventional cell
Cell: a = 9.838 Å, c = 6.723 Å
Tm ×6; neighbours 1 Co at 2.77 Å, 4 Ga at 2.89–3.67 Å, 13 Tm at 3.24–4.74 Å
Tm ×2; neighbours 2 Co at 2.62–4.10 Å, 3 Ga at 3.01 Å, 9 Tm at 3.38–3.52 Å
Tm ×6; neighbours 2 Co at 2.76–3.86 Å, 4 Ga at 3.10–3.62 Å, 10 Tm at 3.24–3.91 Å
Tm ×2; neighbours 6 Ga at 3.20–3.33 Å, 8 Tm at 3.31–3.48 Å
Ga ×6; neighbours 11 Tm at 2.89–3.67 Å
Co ×2; neighbours 11 Tm at 2.62–4.10 Å
Volume 281.8 Å³ per formula unit, formation energy -0.455 eV/atom

### Tm2Co2Ga
Space group Immm (No. 71), 10 atoms in the conventional cell
Cell: a = 4.016 Å, b = 5.358 Å, c = 8.199 Å
Tm ×4; neighbours 6 Co at 2.85–2.87 Å, 4 Ga at 3.14–3.16 Å, 7 Tm at 3.36–4.02 Å
Ga ×2; neighbours 4 Co at 2.51 Å, 8 Tm at 3.14–3.16 Å
Co ×4; neighbours 2 Co at 2.35–3.01 Å, 2 Ga at 2.51 Å, 6 Tm at 2.85–2.87 Å
Volume 88.2 Å³ per formula unit, formation energy -0.456 eV/atom